## Relaxed crystal structures (computed, ±0.03 eV per atom)

SrCa3Mn4O10
Space group P1 (No. 1), 36 atoms in the conventional cell
Cell: a = 7.493 Å, b = 7.524 Å, c = 7.954 Å, α = 92.01 °, β = 90.92 °, γ = 90.86 °
Sr ×1; neighbours 9 O at 2.44–3.24 Å
Sr ×1; neighbours 9 O at 2.41–3.04 Å
Ca ×1; neighbours 7 O at 2.28–2.63 Å
Ca ×1; neighbours 8 O at 2.30–3.03 Å
Ca ×1; neighbours 9 O at 2.32–2.93 Å
Ca ×1; neighbours 10 O at 2.34–3.15 Å
Ca ×1; neighbours 8 O at 2.23–3.15 Å
Ca ×1; neighbours 8 O at 2.28–2.94 Å
Mn ×1; neighbours 4 O at 1.83–1.91 Å
Mn ×1; neighbours 5 O at 1.85–2.15 Å
Mn ×1; neighbours 5 O at 1.86–2.05 Å
Mn ×1; neighbours 6 O at 1.94–2.15 Å
Mn ×1; neighbours 5 O at 1.92–2.11 Å
Mn ×1; neighbours 5 O at 1.90–2.09 Å
Mn ×1; neighbours 5 O at 1.89–2.00 Å
Mn ×1; neighbours 5 O at 1.86–1.94 Å
O ×1; neighbours 2 Mn at 1.83–2.15 Å, 2 Ca at 2.28–2.34 Å
O ×1; neighbours 2 Mn at 1.86–1.98 Å, 2 Ca at 2.36–2.45 Å, 2 Sr at 2.92–3.11 Å
O ×1; neighbours 2 Mn at 1.88–1.95 Å, 3 Ca at 2.52–2.85 Å
O ×1; neighbours 2 Mn at 1.90–1.92 Å, 2 Sr at 2.50–2.59 Å, 2 Ca at 3.03–3.15 Å
O ×1; neighbours 2 Mn at 1.93–1.95 Å, 3 Ca at 2.32–3.13 Å
O ×1; neighbours 2 Mn at 1.91–1.94 Å, 4 Ca at 2.32–2.81 Å
O ×1; neighbours 2 Mn at 1.83–2.11 Å, 2 Ca at 2.30–2.90 Å, 1 Sr at 2.68 Å
O ×1; neighbours 2 Mn at 1.89–1.91 Å, 2 Ca at 2.28–2.34 Å
O ×1; neighbours 2 Mn at 1.96–2.03 Å, 3 Ca at 2.40–2.93 Å, 1 Sr at 2.54 Å
O ×1; neighbours 2 Mn at 1.86–2.15 Å, 3 Ca at 2.44–2.84 Å, 1 Sr at 2.44 Å
O ×1; neighbours 2 Mn at 1.85–2.09 Å, 2 Ca at 2.23–2.85 Å, 1 Sr at 2.53 Å
O ×1; neighbours 2 Mn at 2.00 Å, 3 Ca at 2.50–2.66 Å, 1 Sr at 2.80 Å
O ×1; neighbours 2 Mn at 1.88–2.15 Å, 3 Ca at 2.33–2.62 Å, 1 Sr at 2.73 Å
O ×1; neighbours 2 Mn at 1.84–2.05 Å, 2 Sr at 2.41–2.47 Å, 1 Ca at 3.15 Å
O ×1; neighbours 2 Mn at 1.94 Å, 2 Sr at 2.48–2.66 Å, 1 Ca at 2.71 Å
O ×1; neighbours 2 Mn at 1.92 Å, 3 Ca at 2.40–3.14 Å
O ×1; neighbours 2 Mn at 1.93 Å, 2 Ca at 2.43–2.48 Å, 2 Sr at 2.98–3.04 Å
O ×1; neighbours 2 Mn at 1.91–1.94 Å, 2 Ca at 2.38–2.44 Å, 2 Sr at 2.65–3.24 Å
O ×1; neighbours 2 Mn at 1.89–1.93 Å, 3 Ca at 2.35–2.79 Å
O ×1; neighbours 2 Mn at 1.90 Å, 4 Ca at 2.35–2.94 Å
Volume 224.0 Å³ per formula unit, formation energy -45.76 eV per formula unit

---

V2O3F
Space group P-1 (No. 2), 24 atoms in the conventional cell
Cell: a = 4.587 Å, b = 5.858 Å, c = 9.673 Å, α = 72.59 °, β = 87.00 °, γ = 89.67 °
V ×2; neighbours 5 O at 1.72–1.94 Å, 1 F at 2.36 Å
V ×1; neighbours 6 O at 1.93–1.98 Å
V ×1; neighbours 4 O at 1.85–1.93 Å, 2 F at 1.97 Å
V ×2; neighbours 4 O at 1.91–2.03 Å, 2 F at 1.98–2.01 Å, 1 V at 2.79 Å
V ×2; neighbours 4 O at 1.93–2.04 Å, 2 F at 1.98–2.01 Å, 1 V at 2.79 Å
O ×2; neighbours 3 V at 1.72–2.04 Å
O ×2; neighbours 3 V at 1.91–1.95 Å
O ×2; neighbours 3 V at 1.93 Å
O ×2; neighbours 3 V at 1.91–1.94 Å
O ×2; neighbours 3 V at 1.93 Å
O ×2; neighbours 3 V at 1.85–1.98 Å
F ×2; neighbours 3 V at 1.98–2.36 Å
F ×2; neighbours 3 V at 1.97–2.01 Å
Volume 61.9 Å³ per formula unit, formation energy -15.85 eV per formula unit

---

K2HgYI6
Space group Fm-3m (No. 225), 40 atoms in the conventional cell
Cell: a = 12.150 Å
K ×8; neighbours 12 I at 4.30 Å
Y ×4; neighbours 6 I at 2.98 Å
Hg ×4; neighbours 6 I at 3.10 Å
I ×24; neighbours 1 Y at 2.98 Å, 1 Hg at 3.10 Å, 4 K at 4.30 Å
Volume 448.4 Å³ per formula unit, formation energy -11.91 eV per formula unit